Crystal structure (computed, ±0.04 eV/atom)

### USiO3
Space group P1 (No. 1), 5 atoms in the conventional cell
Cell: a = 2.962 Å, b = 3.988 Å, c = 5.412 Å, α = 84.44 °, β = 82.50 °, γ = 80.28 °
U ×1; neighbours 8 O at 2.44–2.88 Å
Si ×1; neighbours 4 O at 1.60–1.72 Å
O ×1; neighbours 1 Si at 1.60 Å, 3 U at 2.44–2.88 Å
O ×1; neighbours 1 Si at 1.60 Å, 3 U at 2.47–2.85 Å
O ×1; neighbours 2 Si at 1.71 Å, 2 U at 2.75–2.78 Å
Volume 62.3 Å³ per formula unit, formation energy -2.594 eV/atom

Crystal structures (±6 kJ/mol per atom)

ThTc2Si2
Space group I4/mmm (No. 139), 10 atoms in the conventional cell
Cell: a = 4.202 Å, c = 9.932 Å
Th ×2 at 0.0000 0.0000 0.0000; neighbours 10 Si at 3.23–3.70 Å, 8 Tc at 3.25 Å, 4 Th at 4.20 Å
Si ×4 at 0.0000 0.0000 0.6278; neighbours 4 Tc at 2.43 Å, 1 Si at 2.54 Å, 5 Th at 3.23–3.70 Å
Tc ×4 at 0.0000 0.5000 0.7500; neighbours 4 Si at 2.43 Å, 4 Tc at 2.97 Å, 4 Th at 3.25 Å
Volume 87.7 Å³ per formula unit, formation energy -329 kJ/mol

K2CuLaCl6
Space group Fm-3m (No. 225), 40 atoms in the conventional cell
Cell: a = 10.481 Å
K ×8 at 0.2500 0.7500 0.7500; neighbours 12 Cl at 3.71 Å
La ×4 at 0.0000 0.0000 0.5000; neighbours 6 Cl at 2.73 Å
Cu ×4 at 0.0000 0.0000 0.0000; neighbours 6 Cl at 2.51 Å
Cl ×24 at 0.7608 0.0000 0.0000; neighbours 1 Cu at 2.51 Å, 1 La at 2.73 Å, 4 K at 3.71 Å
Volume 287.9 Å³ per formula unit, formation energy -1977 kJ/mol

ZnNi4S8
Space group R-3m (No. 166), 39 atoms in the conventional cell
Cell: a = 6.691 Å, c = 17.113 Å
Zn ×3 at 0.0000 0.0000 0.5000; neighbours 6 S at 2.48 Å
Ni ×9 at 0.3333 0.1667 0.6667; neighbours 6 S at 2.26 Å
Ni ×3 at 0.6667 0.3333 0.3333; neighbours 6 S at 2.34 Å
S ×18 at 0.3231 0.1616 0.4047; neighbours 3 Ni at 2.26–2.34 Å, 1 Zn at 2.48 Å
S ×6 at 0.3333 0.6667 0.4036; neighbours 3 Ni at 2.27 Å
Volume 221.2 Å³ per formula unit, formation energy -444 kJ/mol

C4H14F3N
Space group Pbca (No. 61), 176 atoms in the conventional cell
Cell: a = 8.385 Å, b = 11.124 Å, c = 14.547 Å
H ×8 at 0.2681 0.6163 0.5357; neighbours 1 C at 1.09 Å
H ×8 at 0.6712 0.4739 0.6387; neighbours 1 F at 1.00 Å
H ×8 at 0.0457 0.8637 0.9308; neighbours 1 C at 1.09 Å
H ×8 at 0.5348 0.8594 0.6915; neighbours 1 C at 1.09 Å
H ×8 at 0.3639 0.2207 0.1191; neighbours 1 C at 1.09 Å
H ×8 at 0.8690 0.2604 0.1300; neighbours 1 C at 1.09 Å
H ×8 at 0.7608 0.6152 0.4395; neighbours 1 C at 1.09 Å
H ×8 at 0.6124 0.2266 0.0209; neighbours 1 C at 1.09 Å
H ×8 at 0.2552 0.6175 0.1835; neighbours 1 C at 1.09 Å
H ×8 at 0.3687 0.7161 0.7661; neighbours 1 C at 1.09 Å
H ×8 at 0.0413 0.4050 0.2044; neighbours 1 C at 1.09 Å
H ×8 at 0.0949 0.4234 0.4036; neighbours 1 F at 0.99 Å
H ×8 at 0.0189 0.1065 0.5397; neighbours 1 C at 1.09 Å
H ×8 at 0.2523 0.3839 0.1997; neighbours 1 C at 1.09 Å
C ×8 at 0.1211 0.3334 0.0378; neighbours 3 H at 1.09 Å, 1 N at 1.49 Å
C ×8 at 0.6373 0.3393 0.2953; neighbours 3 H at 1.09 Å, 1 N at 1.49 Å
C ×8 at 0.7475 0.8289 0.8787; neighbours 3 H at 1.09 Å, 1 N at 1.49 Å
C ×8 at 0.4642 0.3059 0.8709; neighbours 3 H at 1.09 Å, 1 N at 1.49 Å
N ×8 at 0.1189 0.2404 0.6232; neighbours 4 C at 1.49 Å
F ×8 at 0.3883 0.5897 0.3273; neighbours 1 H at 1.00 Å
F ×8 at 0.5219 0.5915 0.9022; neighbours 1 H at 0.99 Å
F ×8 at 0.2540 0.0615 0.9072
Volume 169.6 Å³ per formula unit, formation energy -1291 kJ/mol

MgLu2In
Space group Fm-3m (No. 225), 16 atoms in the conventional cell
Cell: a = 7.304 Å
Lu ×8 at 0.2500 0.2500 0.2500; neighbours 4 In at 3.16 Å, 4 Mg at 3.16 Å, 6 Lu at 3.65 Å
Mg ×4 at 0.5000 0.0000 0.5000; neighbours 8 Lu at 3.16 Å
In ×4 at 0.5000 0.5000 0.5000; neighbours 8 Lu at 3.16 Å
Volume 97.4 Å³ per formula unit, formation energy -128 kJ/mol

NdRh2P2
Space group P4/nmm (No. 129), 10 atoms in the conventional cell, origin choice 2
Cell: a = 4.119 Å, c = 9.497 Å
Nd ×2 at 0.2500 0.2500 0.2583; neighbours 9 P at 3.08–3.77 Å, 9 Rh at 3.16–3.37 Å, 4 Nd at 4.12 Å
P ×2 at 0.2500 0.7500 0.5000; neighbours 4 Rh at 2.32 Å, 4 Nd at 3.08 Å
P ×2 at 0.2500 0.2500 0.8611; neighbours 5 Rh at 2.36–2.45 Å, 5 Nd at 3.13–3.77 Å
Rh ×2 at 0.2500 0.7500 0.0000; neighbours 4 P at 2.45 Å, 4 Rh at 2.91 Å, 4 Nd at 3.20 Å
Rh ×2 at 0.2500 0.2500 0.6128; neighbours 5 P at 2.32–2.36 Å, 5 Nd at 3.16–3.37 Å
Volume 80.5 Å³ per formula unit, formation energy -565 kJ/mol